Crystal structures of K2MoS2O2 (computed, machine-learned potential, ±1.1 kcal/mol)

A) P2_1/c, 160.6 Å³ per formula unit, energy above the lowest 0.6 kcal/mol
   K: 2 O at 2.68–2.81 Å, 6 S at 3.21–3.65 Å
   K: 4 O at 2.71–3.18 Å, 5 S at 3.15–3.71 Å
   Mo: 2 O at 1.74 Å, 2 S at 2.21–2.23 Å
   S: 1 Mo at 2.23 Å, 5 K at 3.15–3.28 Å
   S: 1 Mo at 2.21 Å, 6 K at 3.36–3.71 Å
   O: 1 Mo at 1.74 Å, 3 K at 2.68–3.18 Å
   O: 1 Mo at 1.74 Å, 3 K at 2.71–3.05 Å

B) C2/c, 158.0 Å³ per formula unit, energy above the lowest 0.0 kcal/mol
   K: 3 O at 2.74–2.82 Å, 5 S at 3.26–3.49 Å
   Mo: 2 O at 1.75 Å, 2 S at 2.21 Å
   S: 1 Mo at 2.21 Å, 5 K at 3.26–3.49 Å
   O: 1 Mo at 1.75 Å, 3 K at 2.74–2.82 Å


Crystal structures of K4MgMo2S2O6 (±2 kcal/mol)

a) C2, 309.7 Å³ per formula unit, energy above the lowest 13.6 kcal/mol
   K: 3 to 6 O at 2.60–3.40 Å, 1 to 3 S at 3.09–3.47 Å
   Mg: 2 O at 1.94 Å, 2 S at 2.45 Å
   Mo: 3 O at 1.77–1.88 Å, 1 S at 2.33 Å
   S: 1 Mo at 2.33 Å, 1 Mg at 2.45 Å, 4 K at 3.09–3.47 Å
   O: 1 Mo at 1.77–1.88 Å, 0 to 1 Mg at 1.94 Å, 2 to 4 K at 2.60–3.40 Å
b) P1, 299.7 Å³ per formula unit, energy above the lowest 0.0 kcal/mol
   K: 4 to 5 O at 2.62–3.41 Å, 1 to 3 S at 3.06–3.56 Å
   Mg: 3 O at 1.97–2.05 Å, 2 S at 2.60–2.78 Å
   Mo: 3 O at 1.75–1.88 Å, 1 S at 2.32 Å
   S: 1 Mo at 2.32 Å, 1 Mg at 2.60–2.78 Å, 4 to 5 K at 3.06–3.56 Å
   O: 1 Mo at 1.75–1.88 Å, 2 to 4 K at 2.62–3.41 Å, 0 to 1 Mg at 1.97–2.05 Å
c) Cm, 319.4 Å³ per formula unit, energy above the lowest 26.2 kcal/mol
   K: 3 to 4 O at 2.52–3.04 Å, 2 to 3 S at 3.04–3.55 Å
   Mg: 3 O at 1.95–1.99 Å, 1 S at 2.54 Å
   Mo: 3 O at 1.77–1.87 Å, 1 S at 2.29–2.32 Å
   S: 1 Mo at 2.29–2.32 Å, 4 to 5 K at 3.04–3.55 Å, 0 to 1 Mg at 2.54 Å
   O: 1 Mo at 1.77–1.87 Å, 1 to 4 K at 2.52–3.04 Å, 0 to 1 Mg at 1.95–1.99 Å


Relaxed crystal structures (±3 kJ/mol per atom)

### K2Mo2P2O11
Space group P2_1 (No. 4), 68 atoms in the conventional cell
Cell: a = 9.760 Å, b = 10.055 Å, c = 9.835 Å, β = 98.28 °
K ×2 at 0.2364 0.1838 0.9709; neighbours 9 O at 2.84–3.39 Å
K ×2 at 0.7662 0.8239 0.5600; neighbours 9 O at 2.80–3.46 Å
K ×2 at 0.9992 0.0007 0.2509; neighbours 11 O at 2.65–3.50 Å
K ×2 at 0.4914 0.0751 0.7432; neighbours 7 O at 2.66–3.18 Å
Mo ×2 at 0.6529 0.0864 0.1127; neighbours 6 O at 1.69–2.16 Å
Mo ×2 at 0.3492 0.9125 0.3894; neighbours 6 O at 1.69–2.17 Å
Mo ×2 at 0.9285 0.3212 0.1021; neighbours 6 O at 1.70–2.11 Å
Mo ×2 at 0.0679 0.6830 0.3988; neighbours 6 O at 1.70–2.13 Å
P ×2 at 0.8732 0.0774 0.8921; neighbours 4 O at 1.53 Å
P ×2 at 0.1322 0.9267 0.6089; neighbours 4 O at 1.54 Å
P ×2 at 0.6046 0.3777 0.9341; neighbours 4 O at 1.53–1.55 Å
P ×2 at 0.3912 0.6173 0.5652; neighbours 4 O at 1.53–1.55 Å
O ×2 at 0.0815 0.2588 0.1815; neighbours 1 Mo at 1.70 Å, 3 K at 2.83 Å
O ×2 at 0.9154 0.7455 0.3197; neighbours 1 Mo at 1.70 Å, 3 K at 2.81–3.09 Å
O ×2 at 0.0347 0.4750 0.0214; neighbours 1 P at 1.54 Å, 1 Mo at 2.08 Å, 2 K at 2.66–3.39 Å
O ×2 at 0.9580 0.5300 0.4780; neighbours 1 P at 1.54 Å, 1 Mo at 2.09 Å, 2 K at 2.65–3.46 Å
O ×2 at 0.4659 0.0059 0.0232; neighbours 1 P at 1.55 Å, 1 Mo at 2.07 Å, 2 K at 2.85–2.89 Å
O ×2 at 0.5382 0.9886 0.4781; neighbours 1 P at 1.55 Å, 1 Mo at 2.07 Å, 2 K at 2.80–2.85 Å
O ×2 at 0.8097 0.1918 0.1539; neighbours 2 Mo at 1.86 Å, 1 K at 2.74 Å
O ×2 at 0.1892 0.8103 0.3477; neighbours 2 Mo at 1.86 Å, 1 K at 2.74 Å
O ×2 at 0.9396 0.2146 0.9252; neighbours 1 P at 1.54 Å, 1 Mo at 2.06 Å, 2 K at 2.88–3.45 Å
O ×2 at 0.0641 0.7901 0.5763; neighbours 1 P at 1.54 Å, 1 Mo at 2.06 Å, 2 K at 2.91–3.47 Å
O ×2 at 0.7597 0.4036 0.9703; neighbours 1 P at 1.53 Å, 1 Mo at 2.11 Å, 1 K at 2.87 Å
O ×2 at 0.2359 0.5930 0.5289; neighbours 1 P at 1.53 Å, 1 Mo at 2.13 Å, 2 K at 2.84–3.50 Å
O ×2 at 0.8656 0.4540 0.2371; neighbours 1 P at 1.54 Å, 1 Mo at 2.04 Å, 1 K at 3.15 Å
O ×2 at 0.1289 0.5505 0.2621; neighbours 1 P at 1.54 Å, 1 Mo at 2.04 Å, 1 K at 2.96 Å
O ×2 at 0.7234 0.0648 0.9209; neighbours 1 P at 1.53 Å, 1 Mo at 2.11 Å, 1 K at 2.66 Å
O ×2 at 0.2827 0.9377 0.5804; neighbours 1 P at 1.54 Å, 1 Mo at 2.09 Å, 1 K at 2.77 Å
O ×2 at 0.5675 0.1408 0.2799; neighbours 1 P at 1.54 Å, 1 Mo at 2.02 Å
O ×2 at 0.4348 0.8528 0.2218; neighbours 1 P at 1.55 Å, 1 Mo at 2.04 Å, 1 K at 2.89 Å
O ×2 at 0.5538 0.2579 0.0089; neighbours 1 P at 1.53 Å, 1 Mo at 2.16 Å, 2 K at 3.16–3.18 Å
O ×2 at 0.4425 0.7329 0.4840; neighbours 1 P at 1.53 Å, 1 Mo at 2.17 Å, 2 K at 2.89–3.27 Å
O ×2 at 0.7172 0.9366 0.1670; neighbours 1 Mo at 1.69 Å, 2 K at 2.83–2.95 Å
O ×2 at 0.2873 0.0613 0.3293; neighbours 1 Mo at 1.69 Å, 2 K at 2.87–2.93 Å
Volume 238.8 Å³ per formula unit, formation energy -3882 kJ/mol

### K3Mo4P4O22
Space group P2_1 (No. 4), 66 atoms in the conventional cell
Cell: a = 9.746 Å, b = 9.573 Å, c = 9.808 Å, β = 102.23 °
K ×2 at 0.7097 0.8606 0.3277; neighbours 10 O at 2.60–3.39 Å
K ×2 at 0.8702 0.3288 0.2511; neighbours 12 O at 2.56–3.51 Å
K ×2 at 0.2909 0.6501 0.0570; neighbours 12 O at 2.54–3.46 Å
Mo ×2 at 0.1454 0.0445 0.1636; neighbours 6 O at 1.98–2.07 Å, 1 Mo at 2.43 Å
Mo ×2 at 0.3517 0.9705 0.3326; neighbours 6 O at 1.97–2.08 Å, 1 Mo at 2.43 Å
Mo ×2 at 0.9259 0.2023 0.6763; neighbours 6 O at 1.67–2.21 Å
Mo ×2 at 0.5747 0.8147 0.8197; neighbours 6 O at 1.67–2.21 Å
P ×2 at 0.1144 0.3238 0.9615; neighbours 4 O at 1.52–1.54 Å
P ×2 at 0.3864 0.6927 0.5352; neighbours 4 O at 1.53 Å
P ×2 at 0.0945 0.0218 0.4596; neighbours 4 O at 1.51–1.56 Å
P ×2 at 0.4034 0.9969 0.0350; neighbours 4 O at 1.51–1.56 Å
O ×2 at 0.8884 0.0719 0.7750; neighbours 1 Mo at 1.67 Å, 2 K at 2.75–3.36 Å
O ×2 at 0.6221 0.9501 0.7326; neighbours 1 Mo at 1.67 Å, 1 K at 2.81 Å
O ×2 at 0.0983 0.2624 0.8138; neighbours 1 P at 1.54 Å, 1 Mo at 2.00 Å, 1 K at 2.72 Å
O ×2 at 0.4055 0.7657 0.6777; neighbours 1 P at 1.54 Å, 1 Mo at 1.98 Å, 1 K at 2.98 Å
O ×2 at 0.7710 0.1621 0.5117; neighbours 1 P at 1.53 Å, 1 Mo at 2.00 Å, 2 K at 3.33–3.39 Å
O ×2 at 0.7299 0.8541 0.9870; neighbours 1 P at 1.52 Å, 1 Mo at 2.02 Å, 2 K at 2.87–3.39 Å
O ×2 at 0.8142 0.3532 0.7517; neighbours 3 Mo at 2.00–2.04 Å, 1 K at 3.03 Å
O ×2 at 0.6877 0.6601 0.7524; neighbours 3 Mo at 1.99–2.04 Å
O ×2 at 0.0629 0.1078 0.5791; neighbours 1 P at 1.52 Å, 1 Mo at 2.01 Å, 2 K at 3.14–3.28 Å
O ×2 at 0.4384 0.9111 0.9168; neighbours 1 P at 1.52 Å, 1 Mo at 2.01 Å, 3 K at 3.21–3.46 Å
O ×2 at 0.9726 0.3787 0.5473; neighbours 1 P at 1.51 Å, 1 Mo at 2.21 Å, 2 K at 2.90–3.08 Å
O ×2 at 0.5344 0.6415 0.9552; neighbours 1 P at 1.51 Å, 1 Mo at 2.21 Å, 1 K at 2.76 Å
O ×2 at 0.0617 0.2240 0.0614; neighbours 1 P at 1.53 Å, 1 Mo at 2.07 Å, 2 K at 3.07–3.46 Å
O ×2 at 0.4348 0.7856 0.4272; neighbours 1 P at 1.53 Å, 1 Mo at 2.08 Å, 1 K at 3.12 Å
O ×2 at 0.9713 0.9586 0.0477; neighbours 1 P at 1.53 Å, 1 Mo at 2.01 Å, 1 K at 3.14 Å
O ×2 at 0.5314 0.0555 0.4450; neighbours 1 P at 1.53 Å, 1 Mo at 2.03 Å, 1 K at 2.95 Å
O ×2 at 0.2394 0.0031 0.0062; neighbours 1 P at 1.56 Å, 1 Mo at 1.99 Å, 2 K at 3.03–3.44 Å
O ×2 at 0.2577 0.0066 0.4881; neighbours 1 P at 1.56 Å, 1 Mo at 1.97 Å, 1 K at 3.51 Å
O ×2 at 0.0510 0.0971 0.3167; neighbours 1 P at 1.55 Å, 1 Mo at 1.98 Å, 1 K at 2.82 Å
O ×2 at 0.4471 0.9175 0.1770; neighbours 1 P at 1.56 Å, 1 Mo at 2.01 Å, 2 K at 2.73–3.08 Å
O ×2 at 0.1655 0.3402 0.3891; neighbours 2 K at 2.79–2.91 Å
O ×2 at 0.2389 0.5861 0.8001; neighbours 3 K at 2.54–2.60 Å
Volume 447.2 Å³ per formula unit, formation energy -6614 kJ/mol


Isostructural KQMo2O8, Q = La, Pr, Nd, Sm, Gd, Tb, Dy, Ho, Er, Tm and Lu, C2/c (No. 15)

- KLaMo2O8: a 10.861 Å, b 10.482 Å, c 8.061 Å, β 131.7 °, Q–O distance 2.40 Å, energy of formation −2954 kJ/mol
- KPrMo2O8: a 10.739 Å, b 10.431 Å, c 7.864 Å, β 131.4 °, Q–O distance 2.35 Å, energy of formation −2945 kJ/mol
- KNdMo2O8: a 10.704 Å, b 10.394 Å, c 7.828 Å, β 131.3 °, Q–O distance 2.33 Å, energy of formation −2950 kJ/mol
- KSmMo2O8: a 10.644 Å, b 10.337 Å, c 7.771 Å, β 131.2 °, Q–O distance 2.30 Å, energy of formation −2951 kJ/mol
- KGdMo2O8: a 10.604 Å, b 10.283 Å, c 7.733 Å, β 131.2 °, Q–O distance 2.28 Å, energy of formation −2957 kJ/mol
- KTbMo2O8: a 10.576 Å, b 10.254 Å, c 7.703 Å, β 131.2 °, Q–O distance 2.27 Å, energy of formation −2964 kJ/mol
- KDyMo2O8: a 10.566 Å, b 10.218 Å, c 7.677 Å, β 131.1 °, Q–O distance 2.25 Å, energy of formation −2972 kJ/mol
- KHoMo2O8: a 10.545 Å, b 10.190 Å, c 7.662 Å, β 131.1 °, Q–O distance 2.24 Å, energy of formation −2976 kJ/mol
- KErMo2O8: a 10.526 Å, b 10.165 Å, c 7.647 Å, β 131.1 °, Q–O distance 2.23 Å, energy of formation −2981 kJ/mol
- KTmMo2O8: a 10.515 Å, b 10.144 Å, c 7.624 Å, β 131.1 °, Q–O distance 2.22 Å, energy of formation −2974 kJ/mol
- KLuMo2O8: a 10.486 Å, b 10.110 Å, c 7.596 Å, β 131.1 °, Q–O distance 2.21 Å, energy of formation −2966 kJ/mol


Crystal structures of K8MgCo2Mo8O30 (±7 meV/atom)

a) P1, 759.1 Å³ per formula unit, relative energy 18 meV/atom
   K: 6 to 10 O at 2.59–3.55 Å
   Mg: 5 O at 1.97–2.21 Å
   Co: 3 to 6 O at 1.82–2.22 Å
   Mo: 4 to 6 O at 1.73–2.37 Å
   O: 1 to 2 Mo at 1.73–2.37 Å, 0 to 1 Co at 1.82–2.22 Å, 0 to 1 Mg at 1.97–2.21 Å, 0 to 5 K at 2.59–3.55 Å
b) P1, 739.1 Å³ per formula unit, relative energy 35 meV/atom
   K: 6 to 9 O at 2.53–3.54 Å
   Mg: 5 O at 1.93–2.27 Å
   Co: 6 O at 1.94–2.23 Å
   Mo: 4 to 6 O at 1.72–2.70 Å
   O: 1 to 2 Mo at 1.72–2.70 Å, 0 to 1 Co at 1.94–2.23 Å, 0 to 5 K at 2.53–3.54 Å, 0 to 1 Mg at 1.93–2.27 Å
c) P1, 741.5 Å³ per formula unit, relative energy 15 meV/atom
   K: 6 to 12 O at 2.49–3.52 Å
   Mg: 5 O at 2.01–2.08 Å
   Co: 6 O at 2.02–2.47 Å, 0 to 1 Mo at 2.71 Å
   Mo: 4 to 6 O at 1.72–2.27 Å, 0 to 1 Co at 2.71 Å
   O: 1 to 2 Mo at 1.72–2.27 Å, 0 to 1 Co at 2.02–2.47 Å, 0 to 5 K at 2.49–3.52 Å, 0 to 1 Mg at 2.01–2.08 Å
d) P1, 745.0 Å³ per formula unit, relative energy 0 meV/atom
   K: 6 to 12 O at 2.53–3.54 Å
   Mg: 6 O at 2.06–2.19 Å
   Co: 3 to 6 O at 1.90–2.14 Å, 0 to 1 Mo at 2.33 Å
   Mo: 4 to 6 O at 1.72–2.26 Å, 0 to 1 Co at 2.33 Å
   O: 1 to 2 Mo at 1.72–2.26 Å, 0 to 1 Co at 1.90–2.14 Å, 0 to 1 Mg at 2.06–2.19 Å, 0 to 5 K at 2.53–3.54 Å


Crystal structures of K2Mo4O13 (±12 kJ/mol)

A) P-1, 274.7 Å³ per formula unit, relative energy 7.4 kJ/mol; a = 7.913 Å, b = 8.311 Å, c = 9.947 Å, α = 107.2 °, β = 102.8 °, γ = 109.8 °
   K: 9 O at 2.65–3.49 Å
   Mo: 6 O at 1.69–2.39 Å
   O: 1 to 4 Mo at 1.69–2.39 Å, 0 to 3 K at 2.65–3.49 Å
B) Pbca, 265.8 Å³ per formula unit, relative energy 0.0 kJ/mol; a = 7.503 Å, b = 15.341 Å, c = 18.475 Å
   K: 10 to 11 O at 2.64–3.47 Å
   Mo: 6 O at 1.70–2.72 Å
   O: 1 to 3 Mo at 1.70–2.72 Å, 0 to 4 K at 2.64–3.47 Å


Relaxed crystal structure (±3 kJ/mol per atom)

### KMo5O13
Space group Cmcm (No. 63), 76 atoms in the conventional cell
Cell: a = 6.610 Å, b = 8.900 Å, c = 16.594 Å
K ×4 at 0.5000 0.3580 0.7500; neighbours 7 O at 2.65–3.10 Å
Mo ×4 at 0.5000 0.5000 0.0000; neighbours 6 O at 1.84–2.03 Å
Mo ×8 at 0.5000 0.2709 0.1379; neighbours 6 O at 1.84–2.11 Å
Mo ×8 at 0.5000 0.1151 0.9257; neighbours 6 O at 1.84–2.05 Å
O ×4 at 0.5000 0.2932 0.2500; neighbours 2 Mo at 1.87 Å, 1 K at 3.10 Å
O ×16 at 0.7106 0.2059 0.8721; neighbours 2 Mo at 1.84–1.93 Å, 1 K at 2.81 Å
O ×8 at 0.6922 0.0000 0.0000; neighbours 3 Mo at 2.03 Å
O ×8 at 0.5000 0.2782 0.0105; neighbours 3 Mo at 1.98–2.11 Å
O ×8 at 0.5000 0.9357 0.8621; neighbours 2 Mo at 1.84–1.91 Å
O ×8 at 0.5000 0.4944 0.1111; neighbours 2 Mo at 1.84–2.04 Å, 1 K at 2.65 Å
Volume 244.1 Å³ per formula unit, formation energy -3666 kJ/mol


Relaxed crystal structure (±0.03 eV per atom)

### K2Mo2O5
Space group Imm2 (No. 44), 36 atoms in the conventional cell
Cell: a = 5.639 Å, b = 15.625 Å, c = 5.560 Å
K ×4 at 0.0000 0.1324 0.5062
K ×4 at 0.5000 0.8694 0.0094
Mo ×4 at 0.5000 0.2494 0.5065
Mo ×2 at 0.5000 0.0000 0.4850
Mo ×2 at 0.0000 0.0000 0.0340
O ×8 at 0.7500 0.7524 0.2564
O ×4 at 0.5000 0.1207 0.5202
O ×4 at 0.0000 0.8804 0.9906
O ×4 at 0.7630 0.0000 0.2816
Volume 122.5 Å³ per formula unit, formation energy -16.40 eV per formula unit